## Crystal structures (computed, ±0.9 kcal/mol per atom)

NaMoPO6
Space group P2_1/c (No. 14), 72 atoms in the conventional cell
Cell: a = 6.343 Å, b = 11.918 Å, c = 13.341 Å, β = 116.23 °
Na ×4 at 0.1141 0.8297 0.1501; neighbours 6 O at 2.30–2.77 Å
Na ×4 at 0.5718 0.7028 0.1101; neighbours 7 O at 2.38–2.81 Å
Mo ×4 at 0.6472 0.8958 0.3866; neighbours 6 O at 1.70–2.16 Å
Mo ×4 at 0.1201 0.6045 0.3684; neighbours 6 O at 1.71–2.14 Å
P ×4 at 0.1368 0.9565 0.3778; neighbours 4 O at 1.52–1.55 Å
P ×4 at 0.6860 0.6118 0.4338; neighbours 4 O at 1.51–1.54 Å
O ×4 at 0.5298 0.8326 0.2572; neighbours 1 Mo at 1.72 Å, 2 Na at 2.38–2.60 Å
O ×4 at 0.3968 0.5348 0.1426; neighbours 1 Mo at 1.70 Å, 1 Na at 2.42 Å
O ×4 at 0.0473 0.7044 0.2670; neighbours 1 Mo at 1.71 Å, 2 Na at 2.33–2.81 Å
O ×4 at 0.2226 0.6786 0.4907; neighbours 1 Mo at 1.71 Å, 2 Na at 2.51 Å
O ×4 at 0.7931 0.5690 0.0632; neighbours 1 P at 1.52 Å, 1 Mo at 2.16 Å, 1 Na at 2.38 Å
O ×4 at 0.7027 0.7349 0.4690; neighbours 1 P at 1.53 Å, 1 Mo at 2.16 Å, 2 Na at 2.48–2.77 Å
O ×4 at 0.0115 0.9719 0.2519; neighbours 1 P at 1.52 Å, 1 Mo at 2.14 Å, 1 Na at 2.43 Å
O ×4 at 0.4308 0.5707 0.3749; neighbours 1 P at 1.53 Å, 1 Mo at 1.98 Å
O ×4 at 0.7895 0.5940 0.3501; neighbours 1 P at 1.54 Å, 1 Mo at 2.00 Å
O ×4 at 0.9777 0.6099 0.9173; neighbours 1 P at 1.55 Å, 1 Mo at 1.95 Å
O ×4 at 0.3544 0.6191 0.9093; neighbours 1 P at 1.54 Å, 1 Mo at 2.02 Å, 1 Na at 2.61 Å
O ×4 at 0.8277 0.5463 0.5398; neighbours 1 P at 1.51 Å, 1 Mo at 2.12 Å, 1 Na at 2.30 Å
Volume 113.1 Å³ per formula unit, formation energy -479 kcal/mol

---

NaMo2P3O13
Space group P2_1/c (No. 14), 76 atoms in the conventional cell
Cell: a = 6.356 Å, b = 22.229 Å, c = 8.573 Å, β = 126.18 °
Na ×4 at 0.0346 0.6314 0.7008; neighbours 7 O at 2.37–2.94 Å
Mo ×4 at 0.2549 0.2084 0.5403; neighbours 6 O at 1.66–2.13 Å
Mo ×4 at 0.5528 0.4355 0.7781; neighbours 6 O at 1.67–2.22 Å
P ×4 at 0.4664 0.0825 0.8450; neighbours 4 O at 1.50–1.62 Å
P ×4 at 0.9777 0.1001 0.1990; neighbours 4 O at 1.50–1.60 Å
P ×4 at 0.6435 0.2041 0.4163; neighbours 4 O at 1.52–1.55 Å
O ×4 at 0.1863 0.0678 0.1986; neighbours 1 P at 1.51 Å, 1 Mo at 2.01 Å
O ×4 at 0.6356 0.5782 0.5347; neighbours 1 P at 1.51 Å, 1 Mo at 2.22 Å, 1 Na at 2.37 Å
O ×4 at 0.4490 0.6545 0.2352; neighbours 1 P at 1.53 Å, 1 Mo at 2.00 Å
O ×4 at 0.4853 0.5225 0.7120; neighbours 1 P at 1.51 Å, 1 Mo at 1.99 Å
O ×4 at 0.2794 0.9383 0.4818; neighbours 1 Mo at 1.67 Å, 1 Na at 2.49 Å
O ×4 at 0.5095 0.2628 0.3150; neighbours 1 P at 1.52 Å, 1 Mo at 2.02 Å
O ×4 at 0.0600 0.7080 0.9536; neighbours 1 P at 1.52 Å, 1 Mo at 2.03 Å, 1 Na at 2.68 Å
O ×4 at 0.0548 0.3385 0.7900; neighbours 1 P at 1.50 Å, 1 Mo at 2.02 Å
O ×4 at 0.3073 0.3766 0.1743; neighbours 1 P at 1.50 Å, 1 Mo at 2.13 Å, 1 Na at 2.94 Å
O ×4 at 0.8140 0.7230 0.5557; neighbours 1 Mo at 1.66 Å, 1 Na at 2.37 Å
O ×4 at 0.4229 0.6879 0.9418; neighbours 1 P at 1.55 Å, 1 Mo at 2.01 Å, 1 Na at 2.43 Å
O ×4 at 0.2473 0.6130 0.5242; neighbours 2 P at 1.60–1.62 Å, 1 Na at 2.59 Å
O ×4 at 0.8671 0.0587 0.2743; neighbours 1 P at 1.51 Å, 1 Mo at 2.02 Å
Volume 244.4 Å³ per formula unit, formation energy -1018 kcal/mol

---

NaMo3P3O16
Space group P-1 (No. 2), 46 atoms in the conventional cell
Cell: a = 6.386 Å, b = 7.565 Å, c = 12.714 Å, α = 80.03 °, β = 78.86 °, γ = 83.70 °
Na ×2 at 0.5980 0.3320 0.3304; neighbours 8 O at 2.36–3.03 Å
Mo ×2 at 0.2061 0.2165 0.5408; neighbours 6 O at 1.67–2.21 Å
Mo ×2 at 0.4090 0.7488 0.1619; neighbours 6 O at 1.66–2.40 Å
Mo ×2 at 0.0585 0.2034 0.1437; neighbours 5 O at 1.67–2.02 Å
P ×2 at 0.5719 0.1651 0.1033; neighbours 4 O at 1.52–1.54 Å
P ×2 at 0.3074 0.8536 0.4214; neighbours 4 O at 1.52–1.54 Å
P ×2 at 0.0638 0.4798 0.3166; neighbours 4 O at 1.52–1.56 Å
O ×2 at 0.1941 0.0492 0.6454; neighbours 1 Mo at 1.67 Å, 1 Na at 3.03 Å
O ×2 at 0.9034 0.2210 0.5205; neighbours 1 P at 1.52 Å, 1 Mo at 1.99 Å
O ×2 at 0.5199 0.2596 0.5215; neighbours 1 P at 1.54 Å, 1 Mo at 2.03 Å, 1 Na at 2.36 Å
O ×2 at 0.3075 0.0532 0.4273; neighbours 1 P at 1.52 Å, 1 Mo at 2.03 Å, 1 Na at 2.91 Å
O ×2 at 0.1374 0.4267 0.6224; neighbours 1 P at 1.54 Å, 1 Mo at 2.01 Å, 1 Na at 2.83 Å
O ×2 at 0.2281 0.4104 0.3887; neighbours 1 P at 1.52 Å, 1 Mo at 2.21 Å, 1 Na at 2.38 Å
O ×2 at 0.0897 0.3125 0.0166; neighbours 1 Mo at 1.67 Å
O ×2 at 0.9793 0.3237 0.2755; neighbours 1 P at 1.56 Å, 1 Mo at 2.00 Å, 1 Na at 2.40 Å
O ×2 at 0.7408 0.2002 0.1676; neighbours 1 P at 1.54 Å, 1 Mo at 1.99 Å, 1 Na at 2.43 Å
O ×2 at 0.1284 0.9807 0.1343; neighbours 2 Mo at 1.71–2.40 Å
O ×2 at 0.3559 0.2359 0.1649; neighbours 1 P at 1.54 Å, 1 Mo at 2.02 Å
O ×2 at 0.6044 0.5906 0.1829; neighbours 1 Mo at 1.66 Å, 1 Na at 2.46 Å
O ×2 at 0.3785 0.7298 0.0109; neighbours 1 P at 1.52 Å, 1 Mo at 2.00 Å
O ×2 at 0.1580 0.6050 0.2142; neighbours 1 P at 1.53 Å, 1 Mo at 1.98 Å
O ×2 at 0.3528 0.8388 0.3015; neighbours 1 P at 1.52 Å, 1 Mo at 1.96 Å
O ×2 at 0.5761 0.9644 0.1005; neighbours 1 P at 1.52 Å, 1 Mo at 2.01 Å
Volume 295.9 Å³ per formula unit, formation energy -1201 kcal/mol

---

Na2TbMoPO8
Space group Ibca (No. 73), 104 atoms in the conventional cell
Cell: a = 6.921 Å, b = 12.131 Å, c = 17.827 Å
Na ×16 at 0.4886 0.9518 0.8462; neighbours 5 O at 2.27–2.90 Å
Tb ×8 at 0.2500 0.3213 0.5000; neighbours 8 O at 2.29–2.44 Å
Mo ×8 at 0.5000 0.7500 0.6802; neighbours 4 O at 1.75–1.78 Å
P ×8 at 0.7500 0.4312 0.5000; neighbours 4 O at 1.53 Å
O ×16 at 0.9633 0.1302 0.2335; neighbours 1 Mo at 1.75 Å, 2 Na at 2.27–2.61 Å
O ×16 at 0.4239 0.1471 0.5080; neighbours 1 P at 1.54 Å, 2 Tb at 2.29–2.44 Å, 1 Na at 2.90 Å
O ×16 at 0.2072 0.7720 0.3770; neighbours 1 Mo at 1.78 Å, 1 Tb at 2.29 Å
O ×16 at 0.2629 0.0066 0.0687; neighbours 1 P at 1.53 Å, 2 Na at 2.35–2.40 Å, 1 Tb at 2.42 Å
Volume 187.1 Å³ per formula unit, formation energy -816 kcal/mol

---

Na2YMoPO8
Space group Ibca (No. 73), 104 atoms in the conventional cell
Cell: a = 6.857 Å, b = 12.048 Å, c = 17.871 Å
Na ×16 at 0.0112 0.0523 0.6535; neighbours 6 O at 2.27–3.01 Å
Y ×8 at 0.2500 0.3211 0.5000; neighbours 8 O at 2.26–2.41 Å
Mo ×8 at 0.0000 0.2500 0.3211; neighbours 4 O at 1.75–1.78 Å
P ×8 at 0.2500 0.5685 0.5000; neighbours 4 O at 1.53 Å
O ×16 at 0.7621 0.9925 0.9315; neighbours 1 P at 1.53 Å, 2 Na at 2.35–2.41 Å, 1 Y at 2.40 Å
O ×16 at 0.2096 0.2721 0.3780; neighbours 1 Mo at 1.78 Å, 1 Y at 2.28 Å, 1 Na at 3.01 Å
O ×16 at 0.9624 0.8701 0.7323; neighbours 1 Mo at 1.75 Å, 2 Na at 2.27–2.63 Å
O ×16 at 0.0750 0.6477 0.4923; neighbours 1 P at 1.54 Å, 2 Y at 2.26–2.41 Å, 1 Na at 2.88 Å
Volume 184.6 Å³ per formula unit, formation energy -823 kcal/mol

---

Na4PuMo4O16
Space group I4_1/a (No. 88), 100 atoms in the conventional cell, origin choice 2
Cell: a = 11.239 Å, c = 11.680 Å
Na ×16 at 0.1161 0.4712 0.8452; neighbours 6 O at 2.34–2.44 Å
Pu ×4 at 0.0000 0.7500 0.3750; neighbours 8 O at 2.33 Å
Mo ×16 at 0.8191 0.3396 0.8784; neighbours 4 O at 1.73–1.82 Å
O ×16 at 0.4408 0.3645 0.7190; neighbours 1 Mo at 1.80 Å, 1 Pu at 2.33 Å, 1 Na at 2.43 Å
O ×16 at 0.0418 0.0956 0.2989; neighbours 1 Mo at 1.73 Å, 2 Na at 2.34–2.40 Å
O ×16 at 0.7069 0.4266 0.2253; neighbours 1 Mo at 1.74 Å, 2 Na at 2.35–2.44 Å
O ×16 at 0.8250 0.6646 0.3071; neighbours 1 Mo at 1.82 Å, 1 Pu at 2.33 Å, 1 Na at 2.43 Å
Volume 368.8 Å³ per formula unit, formation energy -1330 kcal/mol

---

Rb3NaMo2O8
Space group P-3m1 (No. 164), 14 atoms in the conventional cell
Cell: a = 6.079 Å, c = 7.845 Å
Rb ×2 at 0.3333 0.6667 0.6558; neighbours 10 O at 2.68–3.22 Å
Rb ×1 at 0.0000 0.0000 0.0000; neighbours 12 O at 3.02–3.51 Å
Na ×1 at 0.0000 0.0000 0.5000; neighbours 6 O at 2.42 Å
Mo ×2 at 0.6667 0.3333 0.7790; neighbours 4 O at 1.75–1.77 Å
O ×6 at 0.8234 0.6469 0.6967; neighbours 1 Mo at 1.77 Å, 1 Na at 2.42 Å, 4 Rb at 3.02–3.22 Å
O ×2 at 0.6667 0.3333 0.0024; neighbours 1 Mo at 1.75 Å, 4 Rb at 2.68–3.51 Å
Volume 251.1 Å³ per formula unit, formation energy -717 kcal/mol
Same arrangement of atoms: Ba3CdSi2O8, Rb3NaBe2F8, K3NaBe2F8, K3NaFe2O8

---

Na2Zn2Sc4Mo9O36
Space group P1 (No. 1), 106 atoms in the conventional cell
Cell: a = 9.432 Å, b = 9.434 Å, c = 23.311 Å, α = 89.54 °, β = 89.53 °, γ = 60.70 °
Na: neighbours 6 O at 2.39–2.55 Å
Sc: neighbours 6 O at 2.05–2.13 Å
Zn: neighbours 6 O at 2.04–2.13 Å
Mo: neighbours 4 O at 1.74–1.79 Å
O: neighbours 1 Mo at 1.74–1.79 Å, 0 to 1 Zn at 2.04–2.13 Å, 0 to 1 Sc at 2.05–2.13 Å, 0 to 1 Na at 2.39–2.55 Å
Volume 904.3 Å³ per formula unit, formation energy -2917 kcal/mol


## Crystal structure (±0.03 eV/atom)

Na2Mo3Te3O16
Space group C2 (No. 5), 48 atoms in the conventional cell
Cell: a = 10.312 Å, b = 11.220 Å, c = 7.239 Å, β = 127.76 °
Na ×2; neighbours 6 O at 2.30–2.75 Å
Na ×2; neighbours 6 O at 2.35–2.45 Å
Te ×2; neighbours 4 O at 1.91–2.05 Å
Te ×4; neighbours 3 O at 1.85–1.90 Å
Mo ×4; neighbours 6 O at 1.72–2.18 Å
Mo ×2; neighbours 6 O at 1.73–2.19 Å
O ×4; neighbours 2 Mo at 1.93–1.97 Å
O ×4; neighbours 1 Mo at 1.72 Å, 2 Na at 2.36–2.75 Å
O ×4; neighbours 1 Mo at 1.72 Å, 1 Na at 2.70 Å
O ×4; neighbours 1 Te at 1.89 Å, 2 Mo at 2.18 Å
O ×4; neighbours 1 Mo at 1.73 Å, 1 Na at 2.35 Å
O ×4; neighbours 1 Te at 1.91 Å, 1 Mo at 1.96 Å
O ×4; neighbours 2 Te at 1.90–2.05 Å, 1 Na at 2.30 Å
O ×4; neighbours 1 Te at 1.85 Å, 1 Mo at 2.18 Å, 1 Na at 2.45 Å
Volume 331.1 Å³ per formula unit, formation energy -1.730 eV/atom